## Crystal structures (computed, ±0.03 eV/atom)

Ru3C10I2O9
Space group Pna2_1 (No. 33), 96 atoms in the conventional cell
Cell: a = 24.885 Å, b = 7.654 Å, c = 9.406 Å
Ru ×4 at 0.5880 0.7894 0.0677
Ru ×4 at 0.5978 0.6490 0.3455
Ru ×4 at 0.6995 0.7601 0.1274
C ×4 at 0.5089 0.7622 0.0678
C ×4 at 0.5974 0.8606 0.8660
C ×4 at 0.5890 0.4746 0.9712
C ×4 at 0.5866 0.9970 0.1283
C ×4 at 0.5468 0.4850 0.2844
C ×4 at 0.6051 0.5701 0.5428
C ×4 at 0.5436 0.8141 0.3796
C ×4 at 0.7013 0.6624 0.9451
C ×4 at 0.7768 0.7404 0.1699
C ×4 at 0.7027 0.9844 0.0458
I ×4 at 0.6799 0.4382 0.2502
I ×4 at 0.6761 0.8968 0.3926
O ×4 at 0.4633 0.7652 0.0723
O ×4 at 0.6007 0.9176 0.7549
O ×4 at 0.5887 0.3360 0.9312
O ×4 at 0.5146 0.3868 0.2497
O ×4 at 0.6053 0.5322 0.6597
O ×4 at 0.5095 0.9103 0.4016
O ×4 at 0.7029 0.6068 0.8320
O ×4 at 0.8220 0.7300 0.1848
O ×4 at 0.7056 0.1177 0.9921
Volume 447.9 Å³ per formula unit, formation energy -0.493 eV/atom

---

TcC5IO5
Space group Cmcm (No. 63), 48 atoms in the conventional cell
Cell: a = 7.530 Å, b = 10.899 Å, c = 10.584 Å
Tc ×4 at 0.5000 0.1404 0.7500
C ×4 at 0.5000 0.3184 0.7500
C ×16 at 0.3081 0.1327 0.8821
I ×4 at 0.5000 0.8830 0.7500
O ×4 at 0.5000 0.4232 0.7500
O ×16 at 0.1978 0.1257 0.9545
Volume 217.2 Å³ per formula unit, formation energy -0.812 eV/atom

* * *

## Crystal structure

Zr6CI14O10
Space group P1 (No. 1), 31 atoms in the conventional cell
Cell: a = 10.370 Å, b = 10.603 Å, c = 10.888 Å, α = 101.19 °, β = 117.43 °, γ = 103.55 °
Zr ×1 at 0.9278 0.8545 0.7043; neighbours 1 O at 1.89 Å, 1 C at 2.32 Å, 4 I at 2.90–2.93 Å
Zr ×1 at 0.0799 0.1722 0.3364; neighbours 1 O at 1.76 Å, 4 I at 2.88–2.91 Å
Zr ×1 at 0.2380 0.8348 0.1499; neighbours 1 O at 1.73 Å, 4 I at 2.89–2.95 Å
Zr ×1 at 0.7671 0.1362 0.8472; neighbours 1 O at 1.74 Å, 4 I at 2.90–2.97 Å, 1 C at 2.91 Å
Zr ×1 at 0.7336 0.7815 0.9566; neighbours 1 O at 1.89 Å, 1 C at 2.31 Å, 4 I at 2.90–2.92 Å
Zr ×1 at 0.3078 0.2564 0.0467; neighbours 1 O at 1.76 Å, 4 I at 2.87–2.90 Å
C ×1 at 0.8890 0.9183 0.8969; neighbours 3 Zr at 2.31–2.91 Å
I ×1 at 0.6843 0.6269 0.6769; neighbours 2 Zr at 2.91 Å
I ×1 at 0.3179 0.3600 0.3191; neighbours 2 Zr at 2.89 Å
I ×1 at 0.4644 0.0802 0.1727; neighbours 2 Zr at 2.89–2.95 Å
I ×1 at 0.5200 0.9166 0.8238; neighbours 2 Zr at 2.90 Å
I ×1 at 0.1447 0.7199 0.8443; neighbours 2 Zr at 2.90–2.93 Å
I ×1 at 0.8603 0.2790 0.1554; neighbours 2 Zr at 2.88–2.97 Å
I ×1 at 0.9496 0.6482 0.0956; neighbours 2 Zr at 2.89–2.92 Å
I ×1 at 0.0540 0.3488 0.9104; neighbours 2 Zr at 2.87–2.96 Å
I ×1 at 0.1947 0.0743 0.7529; neighbours 2 Zr at 2.90–2.92 Å
I ×1 at 0.8151 0.9321 0.2530; neighbours 2 Zr at 2.89–2.92 Å
I ×1 at 0.7174 0.9905 0.5653; neighbours 2 Zr at 2.90 Å
I ×1 at 0.2795 0.0132 0.4189; neighbours 2 Zr at 2.91–2.94 Å
I ×1 at 0.6907 0.5868 0.3183; neighbours 1 O at 2.01 Å
I ×1 at 0.3615 0.4660 0.7358; neighbours 1 O at 2.01 Å
O ×1 at 0.8564 0.7400 0.5118; neighbours 1 Zr at 1.89 Å, 1 I at 2.01 Å
O ×1 at 0.1329 0.2692 0.5141; neighbours 1 Zr at 1.76 Å
O ×1 at 0.5548 0.6282 0.8974; neighbours 1 Zr at 1.89 Å, 1 I at 2.01 Å
O ×1 at 0.4735 0.3927 0.0903; neighbours 1 Zr at 1.76 Å
O ×1 at 0.3621 0.7511 0.2281; neighbours 1 Zr at 1.73 Å
O ×1 at 0.6499 0.2285 0.7761; neighbours 1 Zr at 1.74 Å
O ×1 at 0.7717 0.3448 0.5433; neighbours 1 O at 1.21 Å
O ×1 at 0.2107 0.6412 0.4555; neighbours 1 O at 1.21 Å
O ×1 at 0.8707 0.3445 0.5140; neighbours 1 O at 1.21 Å
O ×1 at 0.1203 0.6630 0.4895; neighbours 1 O at 1.21 Å
Volume 967.5 Å³ per formula unit, formation energy -1.032 eV/atom